# SrMn7O12 polymorphs (computed, machine-learned potential, ±13 kJ/mol)

1) R-3, 200.9 Å³ per formula unit, energy above the lowest 0.0 kJ/mol
   Sr: 12 O at 2.62–2.69 Å
   Mn: 4 O at 1.91 Å
   Mn: 6 O at 1.90–2.04 Å
   Mn: 6 O at 1.91 Å
   O: 3 Mn at 1.90–2.03 Å, 1 Sr at 2.69 Å
   O: 3 Mn at 1.91–2.04 Å, 1 Sr at 2.62 Å
2) Im-3, 199.7 Å³ per formula unit, energy above the lowest 4.1 kJ/mol
   Sr: 12 O at 2.65 Å
   Mn: 6 O at 1.96 Å
   Mn: 4 O at 1.92 Å
   O: 3 Mn at 1.92–1.96 Å, 1 Sr at 2.65 Å
3) R-3, 200.7 Å³ per formula unit, energy above the lowest 2.3 kJ/mol
   Sr: 12 O at 2.65–2.67 Å
   Mn: 6 O at 1.91–2.03 Å
   Mn: 6 O at 1.91 Å
   Mn: 4 O at 1.91–1.93 Å
   O: 3 Mn at 1.91–2.02 Å, 1 Sr at 2.67 Å
   O: 3 Mn at 1.91–2.03 Å, 1 Sr at 2.65 Å


# SrMnO3 polymorphs (±0.8 kcal/mol)

a) R3m, 54.7 Å³ per formula unit, energy above the lowest 4.7 kcal/mol; a = 5.363 Å, c = 6.595 Å
   Sr (0.333, 0.667, 0.163): 12 O at 2.65–2.72 Å
   Mn (0.333, 0.667, 0.657): 6 O at 1.84–1.96 Å
   O (0.166, 0.834, 0.838): 2 Mn at 1.84–1.96 Å, 4 Sr at 2.65–2.72 Å
b) P6_3/mmc, 56.4 Å³ per formula unit, energy above the lowest 1.0 kcal/mol; a = 5.409 Å, c = 13.347 Å
   Sr (0.000, 0.000, 0.750): 12 O at 2.71–2.73 Å
   Sr (0.667, 0.333, 0.911): 12 O at 2.71–2.77 Å
   Mn (0.000, 0.000, 0.000): 6 O at 1.89 Å
   Mn (0.667, 0.333, 0.157): 6 O at 1.87–1.90 Å, 1 Mn at 2.50 Å
   O (0.486, 0.973, 0.750): 2 Mn at 1.90 Å, 4 Sr at 2.71–2.74 Å
   O (0.164, 0.329, 0.919): 2 Mn at 1.87 Å, 4 Sr at 2.71–2.77 Å
c) C222_1, 57.8 Å³ per formula unit, energy above the lowest 0.0 kcal/mol; a = 5.432 Å, b = 9.393 Å, c = 9.055 Å
   Sr (0.000, 0.837, 0.750): 12 O at 2.54–2.99 Å
   Sr (0.518, 0.000, 0.500): 12 O at 2.60–2.99 Å
   Mn (0.016, 0.833, 0.387): 6 O at 1.86–1.92 Å, 1 Mn at 2.49 Å
   O (0.228, 0.091, 0.764): 2 Mn at 1.88–1.92 Å, 4 Sr at 2.68–2.99 Å
   O (0.000, 0.679, 0.250): 2 Mn at 1.90 Å, 4 Sr at 2.72–2.82 Å
   O (0.209, 0.750, 0.984): 2 Mn at 1.86–1.90 Å, 4 Sr at 2.54–2.99 Å
   O (0.960, 0.000, 0.000): 2 Mn at 1.88 Å, 4 Sr at 2.60–2.83 Å